Crystal structures of CoH6C2O6 (calculated, ±7 meV/atom)

A) P2_1/c, 126.2 Å³ per formula unit, energy above the lowest 0 meV/atom
   Co: 6 O at 2.02–2.22 Å
   H: 0 to 1 O at 0.97–0.99 Å, 0 to 1 C at 1.10 Å
   C: 0 to 1 H at 1.10 Å, 1 to 2 O at 1.25–1.40 Å, 1 to 2 C at 1.54 Å
   O: 0 to 2 H at 0.97–0.99 Å, 0 to 2 Co at 2.02–2.22 Å, 0 to 1 C at 1.25–1.40 Å

B) P2_1/c, 139.7 Å³ per formula unit, energy above the lowest 14 meV/atom
   Co: 6 O at 2.05–2.15 Å
   H: 0 to 1 C at 1.09 Å, 0 to 1 O at 0.97 Å
   C: 1 H at 1.09 Å, 2 O at 1.25 Å
   O: 0 to 1 C at 1.25 Å, 1 Co at 2.05–2.15 Å, 0 to 2 H at 0.97 Å